Relaxed crystal structures (calculated, ±0.05 eV per atom)

CrN
Space group P-6m2 (No. 187), 2 atoms in the conventional cell
Cell: a = 2.689 Å, c = 2.591 Å
Cr ×1 at 0.3333 0.6667 0.5000; neighbours 6 N at 2.02 Å, 2 Cr at 2.59 Å
N ×1 at 0.0000 0.0000 0.0000; neighbours 6 Cr at 2.02 Å
Volume 16.2 Å³ per formula unit, formation energy -0.97 eV per formula unit

Li4Ni2Mn3Sb3O16
Space group P1 (No. 1), 28 atoms in the conventional cell
Cell: a = 5.947 Å, b = 6.041 Å, c = 9.554 Å, α = 88.71 °, β = 89.64 °, γ = 60.87 °
Li ×1 at 0.3370 0.3226 0.1288; neighbours 4 O at 1.94–2.14 Å
Li ×1 at 0.0241 0.9396 0.0123; neighbours 4 O at 1.72–2.16 Å
Li ×1 at 0.0036 0.9981 0.4924; neighbours 4 O at 1.76–1.92 Å
Li ×1 at 0.6746 0.6584 0.6003; neighbours 4 O at 1.92–2.09 Å
Mn ×1 at 0.1696 0.6610 0.7805; neighbours 6 O at 1.93–2.24 Å
Mn ×1 at 0.3351 0.8387 0.2833; neighbours 6 O at 1.91–2.18 Å
Mn ×1 at 0.8289 0.8368 0.2878; neighbours 6 O at 1.92–2.22 Å
Ni ×1 at 0.3227 0.3548 0.4915; neighbours 6 O at 1.99–2.35 Å
Ni ×1 at 0.6599 0.6791 0.0210; neighbours 6 O at 2.03–2.33 Å
Sb ×1 at 0.1694 0.1666 0.7880; neighbours 6 O at 1.96–2.00 Å
Sb ×1 at 0.6639 0.1667 0.7850; neighbours 6 O at 1.96–2.00 Å
Sb ×1 at 0.8260 0.3477 0.2833; neighbours 6 O at 1.96–2.01 Å
O ×1 at 0.1592 0.1660 0.3909; neighbours 1 Li at 1.92 Å, 1 Sb at 2.01 Å, 1 Mn at 2.03 Å, 1 Ni at 2.08 Å
O ×1 at 0.4822 0.0342 0.6662; neighbours 2 Sb at 2.00 Å, 1 Li at 2.09 Å, 1 Ni at 2.35 Å
O ×1 at 0.3525 0.2966 0.9056; neighbours 2 Sb at 1.99 Å, 1 Li at 2.14 Å, 1 Mn at 2.24 Å
O ×1 at 0.9870 0.0302 0.6755; neighbours 1 Li at 1.76 Å, 2 Sb at 1.98 Å, 1 Mn at 2.17 Å
O ×1 at 0.9617 0.0244 0.1850; neighbours 1 Li at 1.72 Å, 2 Mn at 1.92–2.15 Å, 1 Sb at 1.97 Å
O ×1 at 0.6727 0.1924 0.4070; neighbours 1 Li at 1.91 Å, 1 Sb at 1.97 Å, 1 Ni at 1.99 Å, 1 Mn at 2.22 Å
O ×1 at 0.0387 0.4793 0.6739; neighbours 1 Mn at 1.93 Å, 1 Sb at 1.96 Å, 1 Li at 2.01 Å, 1 Ni at 2.29 Å
O ×1 at 0.4828 0.4837 0.6750; neighbours 1 Mn at 1.93 Å, 1 Sb at 1.96 Å, 1 Li at 2.01 Å, 1 Ni at 2.32 Å
O ×1 at 0.8473 0.3006 0.9002; neighbours 2 Sb at 1.99 Å, 1 Li at 2.16 Å, 1 Ni at 2.33 Å
O ×1 at 0.1531 0.6987 0.3932; neighbours 1 Li at 1.86 Å, 2 Mn at 1.96 Å, 1 Ni at 2.02 Å
O ×1 at 0.5048 0.5317 0.1666; neighbours 1 Mn at 1.99 Å, 1 Li at 1.99 Å, 1 Sb at 2.01 Å, 1 Ni at 2.08 Å
O ×1 at 0.9669 0.5027 0.1516; neighbours 1 Li at 1.94 Å, 1 Sb at 1.96 Å, 1 Ni at 2.03 Å, 1 Mn at 2.22 Å
O ×1 at 0.6967 0.6558 0.3993; neighbours 1 Li at 1.92 Å, 2 Mn at 1.93–2.18 Å, 1 Sb at 1.99 Å
O ×1 at 0.3120 0.8392 0.8905; neighbours 1 Li at 1.91 Å, 1 Sb at 1.97 Å, 1 Mn at 1.98 Å, 1 Ni at 2.19 Å
O ×1 at 0.5217 0.9579 0.1709; neighbours 2 Mn at 1.91–1.95 Å, 1 Li at 1.96 Å, 1 Ni at 2.08 Å
O ×1 at 0.8452 0.8377 0.8869; neighbours 1 Li at 1.91 Å, 1 Sb at 1.97 Å, 1 Mn at 1.98 Å, 1 Ni at 2.17 Å
Volume 299.7 Å³ per formula unit, formation energy -51.50 eV per formula unit

TmSb2
Space group P2/m (No. 10), 3 atoms in the conventional cell
Cell: a = 3.350 Å, b = 4.238 Å, c = 6.166 Å, β = 90.22 °
Tm ×1 at 0.0000 0.0000 0.0000; neighbours 8 Sb at 3.15 Å, 4 Tm at 3.35–4.24 Å
Sb ×2 at 0.5013 0.5000 0.2629; neighbours 2 Sb at 2.92–3.24 Å, 4 Tm at 3.15 Å
Volume 87.5 Å³ per formula unit, formation energy -1.92 eV per formula unit